# Crystal structures (computed, machine-learned potential, ±1.2 kcal/mol per atom)

### LiFe2O2F3
Space group Cm (No. 8), 32 atoms in the conventional cell
Cell: a = 9.752 Å, b = 3.768 Å, c = 9.880 Å, β = 91.50 °
Li ×2 at 0.8107 0.5000 0.7341; neighbours 5 F at 1.85–2.09 Å
Li ×2 at 0.6382 0.0000 0.5776; neighbours 5 F at 1.85–2.11 Å
Fe ×2 at 0.8577 0.5000 0.4411; neighbours 3 F at 1.92–1.99 Å, 3 O at 1.93–2.14 Å
Fe ×2 at 0.8687 0.5000 0.0793; neighbours 4 O at 1.83–1.98 Å, 2 F at 2.07–2.42 Å
Fe ×2 at 0.6998 0.0000 0.2534; neighbours 5 O at 1.94–2.21 Å, 1 F at 1.96 Å
Fe ×2 at 0.6392 0.0000 0.9437; neighbours 4 F at 1.91–1.98 Å, 2 O at 1.92–2.00 Å
O ×2 at 0.7618 0.5000 0.2442; neighbours 4 Fe at 1.96–2.14 Å
O ×2 at 0.5538 0.0000 0.1164; neighbours 3 Fe at 1.83–1.94 Å
O ×2 at 0.8100 0.0000 0.0602; neighbours 4 Fe at 1.98–2.21 Å
O ×2 at 0.8260 0.0000 0.4104; neighbours 3 Fe at 1.93–1.95 Å
F ×2 at 0.9430 0.5000 0.8853; neighbours 1 Li at 1.95 Å, 2 Fe at 1.98–2.07 Å
F ×2 at 0.6969 0.5000 0.5616; neighbours 3 Li at 1.98–2.01 Å, 1 Fe at 1.99 Å
F ×2 at 0.9530 0.5000 0.6141; neighbours 2 Li at 1.85 Å, 1 Fe at 1.92 Å
F ×2 at 0.6672 0.5000 0.9313; neighbours 3 Fe at 1.91–2.42 Å
F ×2 at 0.7243 0.0000 0.7668; neighbours 1 Fe at 1.95 Å, 3 Li at 2.03–2.09 Å
F ×2 at 0.5495 0.0000 0.3806; neighbours 2 Fe at 1.96–1.98 Å, 1 Li at 2.11 Å
Volume 90.7 Å³ per formula unit, formation energy -430 kcal/mol

---

### LiCuP3O9
Space group P-1 (No. 2), 28 atoms in the conventional cell
Cell: a = 6.290 Å, b = 6.805 Å, c = 7.095 Å, α = 81.13 °, β = 88.22 °, γ = 88.21 °
Li ×2 at 0.1346 0.5595 0.1655; neighbours 5 O at 1.89–2.16 Å
Cu ×2 at 0.1527 0.0804 0.1389; neighbours 6 O at 1.90–2.44 Å
P ×2 at 0.1405 0.2275 0.5406; neighbours 4 O at 1.48–1.60 Å
P ×2 at 0.3394 0.8919 0.7766; neighbours 4 O at 1.47–1.58 Å
P ×2 at 0.3550 0.4510 0.7913; neighbours 4 O at 1.46–1.61 Å
O ×2 at 0.0530 0.7772 0.3355; neighbours 1 P at 1.48 Å, 1 Li at 2.09 Å, 1 Cu at 2.39 Å
O ×2 at 0.1186 0.2667 0.3279; neighbours 1 P at 1.50 Å, 1 Cu at 1.99 Å, 1 Li at 2.15 Å
O ×2 at 0.1589 0.9121 0.9223; neighbours 1 P at 1.53 Å, 2 Cu at 2.02–2.05 Å
O ×2 at 0.1727 0.3975 0.9272; neighbours 1 P at 1.49 Å, 2 Li at 2.06–2.16 Å, 1 Cu at 2.44 Å
O ×2 at 0.2703 0.0208 0.5819; neighbours 2 P at 1.58 Å
O ×2 at 0.3039 0.3825 0.5903; neighbours 2 P at 1.58–1.61 Å
O ×2 at 0.3411 0.6843 0.7132; neighbours 2 P at 1.55–1.60 Å
O ×2 at 0.4278 0.6111 0.1551; neighbours 1 P at 1.46 Å, 1 Li at 1.89 Å
O ×2 at 0.4503 0.0477 0.1739; neighbours 1 P at 1.47 Å, 1 Cu at 1.90 Å
Volume 149.9 Å³ per formula unit, formation energy -732 kcal/mol

---

### Ca2Ga2GeO7
Space group P2_1 (No. 4), 24 atoms in the conventional cell
Cell: a = 5.168 Å, b = 7.860 Å, c = 7.891 Å, β = 91.33 °
Ca ×2 at 0.0244 0.6500 0.5695; neighbours 7 O at 2.41–2.85 Å
Ca ×2 at 0.0030 0.3334 0.8952; neighbours 8 O at 2.40–2.86 Å
Ga ×2 at 0.5035 0.5011 0.2441; neighbours 4 O at 1.81–1.84 Å
Ga ×2 at 0.4683 0.8575 0.3963; neighbours 4 O at 1.78–1.86 Å
Ge ×2 at 0.4513 0.1458 0.1073; neighbours 4 O at 1.71–1.77 Å
O ×2 at 0.6973 0.5197 0.7397; neighbours 1 Ge at 1.75 Å, 1 Ga at 1.86 Å, 2 Ca at 2.41–2.46 Å
O ×2 at 0.8123 0.8579 0.3891; neighbours 1 Ga at 1.78 Å, 3 Ca at 2.41–2.47 Å
O ×2 at 0.7826 0.1416 0.1083; neighbours 1 Ge at 1.71 Å, 3 Ca at 2.55–2.71 Å
O ×2 at 0.7178 0.5815 0.0790; neighbours 1 Ge at 1.77 Å, 1 Ga at 1.84 Å, 2 Ca at 2.46–2.86 Å
O ×2 at 0.7026 0.4010 0.4073; neighbours 2 Ga at 1.81–1.83 Å, 2 Ca at 2.43–2.85 Å
O ×2 at 0.2906 0.6672 0.3203; neighbours 2 Ga at 1.82–1.85 Å, 2 Ca at 2.43–2.60 Å
O ×2 at 0.3003 0.3432 0.1335; neighbours 1 Ge at 1.75 Å, 1 Ga at 1.83 Å, 1 Ca at 2.40 Å
Volume 160.2 Å³ per formula unit, formation energy -732 kcal/mol

---

### YCrO3
Space group P6_3cm (No. 185), 30 atoms in the conventional cell
Cell: a = 5.996 Å, c = 11.786 Å
Y ×4 at 0.3333 0.6667 0.7340; neighbours 7 O at 2.24–2.52 Å
Y ×2 at 0.0000 0.0000 0.2764; neighbours 7 O at 2.26–2.38 Å
Cr ×6 at 0.0000 0.3341 0.0012; neighbours 5 O at 1.92–2.02 Å
O ×4 at 0.3333 0.6667 0.5199; neighbours 3 Cr at 2.01 Å, 1 Y at 2.52 Å
O ×2 at 0.0000 0.0000 0.4780; neighbours 3 Cr at 2.02 Å, 1 Y at 2.38 Å
O ×6 at 0.0000 0.6394 0.3391; neighbours 1 Cr at 1.92 Å, 3 Y at 2.28 Å
O ×6 at 0.0000 0.6947 0.6640; neighbours 1 Cr at 1.93 Å, 3 Y at 2.24 Å
Volume 61.2 Å³ per formula unit, formation energy -349 kcal/mol
Same arrangement of atoms: YFeO3, YGaO3, HoInO3, DyGaO3

---

### LaRh2Si2
Space group I4/mmm (No. 139), 10 atoms in the conventional cell
Cell: a = 4.104 Å, c = 10.238 Å
La ×2 at 0.0000 0.0000 0.0000; neighbours 10 Si at 3.18–3.81 Å, 8 Rh at 3.28 Å, 4 La at 4.10 Å
Si ×4 at 0.0000 0.0000 0.6280; neighbours 4 Rh at 2.40 Å, 1 Si at 2.62 Å, 5 La at 3.18–3.81 Å
Rh ×4 at 0.5000 0.0000 0.7500; neighbours 4 Si at 2.40 Å, 4 Rh at 2.90 Å, 4 La at 3.28 Å
Volume 86.2 Å³ per formula unit, formation energy -124 kcal/mol
Same arrangement of atoms: NdNi2Sn2, TbFe2Si2, CePd2As2, EuIr2Ge2

---

### EuAl2Cl8
Space group P2/c (No. 13), 22 atoms in the conventional cell
Cell: a = 6.779 Å, b = 6.936 Å, c = 12.723 Å, β = 92.55 °
Eu ×2 at 0.0000 0.8336 0.7500; neighbours 8 Cl at 2.98–3.03 Å
Al ×4 at 0.8164 0.2581 0.5847; neighbours 4 Cl at 2.14 Å
Cl ×4 at 0.1168 0.8264 0.1163; neighbours 1 Al at 2.14 Å, 1 Eu at 3.03 Å
Cl ×4 at 0.7611 0.3213 0.4216; neighbours 1 Al at 2.14 Å, 1 Eu at 2.98 Å
Cl ×4 at 0.6500 0.0149 0.6347; neighbours 1 Al at 2.14 Å, 1 Eu at 3.01 Å
Cl ×4 at 0.7385 0.5121 0.6685; neighbours 1 Al at 2.14 Å, 1 Eu at 3.00 Å
Volume 298.8 Å³ per formula unit, formation energy -544 kcal/mol

---

### BaCrP2O7
Space group P-1 (No. 2), 22 atoms in the conventional cell
Cell: a = 5.353 Å, b = 7.240 Å, c = 7.543 Å, α = 103.03 °, β = 90.24 °, γ = 94.13 °
Ba ×2 at 0.7792 0.7289 0.0723; neighbours 11 O at 2.67–3.53 Å
Cr ×2 at 0.7978 0.8531 0.6003; neighbours 5 O at 2.03–2.46 Å
P ×2 at 0.2786 0.6760 0.4026; neighbours 4 O at 1.49–1.62 Å
P ×2 at 0.2888 0.7661 0.7916; neighbours 4 O at 1.50–1.60 Å
O ×2 at 0.5359 0.7791 0.3970; neighbours 1 P at 1.52 Å, 1 Cr at 2.03 Å, 1 Ba at 2.74 Å
O ×2 at 0.2658 0.6188 0.5976; neighbours 2 P at 1.60 Å
O ×2 at 0.2768 0.6524 0.9359; neighbours 1 P at 1.50 Å, 3 Ba at 2.74–2.91 Å
O ×2 at 0.2328 0.4963 0.2620; neighbours 1 P at 1.49 Å, 2 Ba at 2.67–3.53 Å
O ×2 at 0.9334 0.1103 0.1978; neighbours 1 P at 1.53 Å, 1 Cr at 2.05 Å, 2 Ba at 2.77–2.95 Å
O ×2 at 0.4642 0.1142 0.2019; neighbours 1 P at 1.52 Å, 1 Cr at 2.04 Å, 2 Ba at 2.92–3.32 Å
O ×2 at 0.9271 0.1848 0.5940; neighbours 1 P at 1.54 Å, 2 Cr at 2.07–2.46 Å, 1 Ba at 2.88 Å
Volume 142.0 Å³ per formula unit, formation energy -708 kcal/mol

---

### PmYIr2
Space group Fm-3m (No. 225), 16 atoms in the conventional cell
Cell: a = 6.871 Å
Pm ×4 at 0.5000 0.5000 0.0000; neighbours 8 Ir at 2.98 Å, 6 Y at 3.44 Å, 12 Pm at 4.86 Å
Y ×4 at 0.5000 0.0000 0.0000; neighbours 8 Ir at 2.98 Å, 6 Pm at 3.44 Å
Ir ×8 at 0.2500 0.7500 0.2500; neighbours 4 Y at 2.98 Å, 4 Pm at 2.98 Å, 6 Ir at 3.44 Å
Volume 81.1 Å³ per formula unit, formation energy -62 kcal/mol
Same arrangement of atoms: SmTmRh2, PmRh2Hg